Relaxed crystal structures (computed, from a machine-learned potential, ±0.03 eV/atom)

### Pr3MoO7
Space group P2_12_12_1 (No. 19), 44 atoms in the conventional cell
Cell: a = 7.461 Å, b = 7.603 Å, c = 10.819 Å
Pr ×4 at 0.0248 0.5086 0.7447; neighbours 7 O at 2.38–2.70 Å
Pr ×4 at 0.7970 0.2443 0.0351; neighbours 8 O at 2.30–2.99 Å
Pr ×4 at 0.1902 0.7531 0.0190; neighbours 7 O at 2.27–2.54 Å
Mo ×4 at 0.9971 0.4993 0.2503; neighbours 6 O at 1.86–2.11 Å
O ×4 at 0.0083 0.2634 0.8808; neighbours 4 Pr at 2.30–2.38 Å
O ×4 at 0.1754 0.4618 0.1252; neighbours 1 Mo at 1.92 Å, 3 Pr at 2.50–2.59 Å
O ×4 at 0.4221 0.2464 0.7404; neighbours 2 Mo at 1.95–2.03 Å, 2 Pr at 2.54–2.60 Å
O ×4 at 0.2147 0.4615 0.3715; neighbours 1 Mo at 2.11 Å, 3 Pr at 2.38 Å
O ×4 at 0.7046 0.4686 0.6321; neighbours 1 Mo at 1.99 Å, 3 Pr at 2.42–2.70 Å
O ×4 at 0.6312 0.4458 0.8925; neighbours 1 Mo at 1.86 Å, 3 Pr at 2.50–2.99 Å
O ×4 at 0.0423 0.2466 0.6183; neighbours 4 Pr at 2.27–2.42 Å
Volume 153.4 Å³ per formula unit, formation energy -3.279 eV/atom

### Pr16Mo21O56
Space group P2_1/c (No. 14), 186 atoms in the conventional cell
Cell: a = 13.357 Å, b = 13.316 Å, c = 13.244 Å, β = 100.19 °
Pr ×4 at 0.3692 0.8790 0.2765; neighbours 10 O at 2.29–3.21 Å
Pr ×4 at 0.1406 0.6975 0.2748; neighbours 10 O at 2.30–3.34 Å
Pr ×4 at 0.3234 0.6926 0.0715; neighbours 11 O at 2.35–3.24 Å
Pr ×4 at 0.1052 0.8895 0.0477; neighbours 9 O at 2.34–3.21 Å
Pr ×4 at 0.6457 0.8351 0.6441; neighbours 10 O at 2.25–3.32 Å
Pr ×4 at 0.8483 0.9060 0.1313; neighbours 8 O at 2.21–2.78 Å
Pr ×4 at 0.1290 0.1678 0.1376; neighbours 9 O at 2.32–3.10 Å
Pr ×4 at 0.6861 0.8728 0.3548; neighbours 9 O at 2.29–3.34 Å
Mo ×4 at 0.5251 0.0763 0.2175; neighbours 5 O at 1.93–2.22 Å, 4 Mo at 2.63–2.78 Å
Mo ×4 at 0.4821 0.2117 0.0713; neighbours 5 O at 1.96–2.17 Å, 4 Mo at 2.63–2.73 Å
Mo ×4 at 0.3550 0.0533 0.0640; neighbours 5 O at 2.04–2.10 Å, 5 Mo at 2.66–2.78 Å
Mo ×4 at 0.6466 0.0883 0.0777; neighbours 5 O at 1.97–2.11 Å, 5 Mo at 2.66–2.75 Å
Mo ×4 at 0.5173 0.9272 0.0779; neighbours 4 O at 2.02–2.05 Å, 7 Mo at 2.70–2.81 Å
Mo ×4 at 0.0386 0.0068 0.2822; neighbours 5 O at 1.95–2.16 Å, 4 Mo at 2.60–2.77 Å
Mo ×4 at 0.1992 0.9921 0.4242; neighbours 5 O at 1.97–2.16 Å, 4 Mo at 2.60–2.73 Å
Mo ×4 at 0.0684 0.1460 0.4403; neighbours 5 O at 2.03–2.09 Å, 5 Mo at 2.61–2.77 Å
Mo ×4 at 0.0463 0.8581 0.4199; neighbours 5 O at 1.97–2.11 Å, 5 Mo at 2.61–2.72 Å
Mo ×4 at 0.0880 0.9892 0.5767; neighbours 4 O at 2.02–2.08 Å, 7 Mo at 2.70–2.84 Å
Mo ×2 at 0.5000 0.0000 0.5000; neighbours 6 O at 1.94–2.00 Å
O ×4 at 0.6702 0.0953 0.2359; neighbours 2 Mo at 1.93–2.06 Å, 3 Pr at 2.85–3.34 Å
O ×4 at 0.3745 0.0553 0.2206; neighbours 2 Mo at 2.04 Å, 2 Pr at 2.36–2.47 Å
O ×4 at 0.5360 0.9274 0.2352; neighbours 2 Mo at 2.00–2.05 Å, 2 Pr at 2.44–2.47 Å
O ×4 at 0.5056 0.2249 0.2244; neighbours 2 Mo at 2.00 Å, 4 Pr at 2.65–3.25 Å
O ×4 at 0.5348 0.0766 0.3866; neighbours 2 Mo at 1.94–2.22 Å, 2 Pr at 2.43–2.65 Å
O ×4 at 0.6313 0.2438 0.0842; neighbours 2 Mo at 2.01–2.08 Å, 3 Pr at 2.40–3.34 Å
O ×4 at 0.3345 0.2068 0.0662; neighbours 2 Mo at 1.96–2.06 Å, 3 Pr at 2.48–3.32 Å
O ×4 at 0.4783 0.2245 0.9229; neighbours 2 Mo at 1.96–2.02 Å, 2 Pr at 2.28–2.86 Å
O ×4 at 0.4554 0.3719 0.0577; neighbours 2 Mo at 2.00–2.17 Å, 3 Pr at 2.39–2.91 Å
O ×4 at 0.3678 0.8967 0.0826; neighbours 3 Mo at 2.05–2.11 Å, 2 Pr at 2.58–2.78 Å
O ×4 at 0.3283 0.0659 0.9036; neighbours 3 Mo at 2.04–2.10 Å, 1 Pr at 2.35 Å
O ×4 at 0.2005 0.0447 0.0493; neighbours 1 Mo at 2.04 Å, 3 Pr at 2.32–2.45 Å
O ×4 at 0.7941 0.1033 0.0837; neighbours 1 Mo at 1.97 Å, 3 Pr at 2.30–2.77 Å
O ×4 at 0.0257 0.8621 0.2611; neighbours 2 Mo at 1.95–2.07 Å, 3 Pr at 2.66–3.21 Å
O ×4 at 0.0427 0.1575 0.2848; neighbours 2 Mo at 2.01–2.03 Å, 2 Pr at 2.44–2.49 Å
O ×4 at 0.8869 0.0211 0.2688; neighbours 2 Mo at 2.01 Å, 2 Pr at 2.37–2.43 Å
O ×4 at 0.1859 0.0120 0.2750; neighbours 2 Mo at 1.97–1.99 Å, 3 Pr at 2.78–3.08 Å
O ×4 at 0.0068 0.0087 0.1163; neighbours 1 Mo at 2.16 Å, 4 Pr at 2.34–2.76 Å
O ×4 at 0.1986 0.8431 0.4161; neighbours 2 Mo at 1.99–2.05 Å, 3 Pr at 2.45–3.21 Å
O ×4 at 0.2244 0.1375 0.4507; neighbours 2 Mo at 1.98–2.07 Å, 2 Pr at 2.34–2.64 Å
O ×4 at 0.2423 0.9738 0.5759; neighbours 2 Mo at 2.01–2.07 Å, 2 Pr at 2.37–2.47 Å
O ×4 at 0.3594 0.9823 0.4197; neighbours 2 Mo at 2.00–2.16 Å, 3 Pr at 2.36–3.17 Å
O ×4 at 0.9110 0.1652 0.4218; neighbours 3 Mo at 2.06–2.10 Å, 3 Pr at 2.61–3.17 Å
O ×4 at 0.1137 0.1425 0.5993; neighbours 3 Mo at 2.08–2.11 Å, 2 Pr at 2.58–2.64 Å
O ×4 at 0.0740 0.2985 0.4562; neighbours 1 Mo at 2.04 Å, 3 Pr at 2.21–2.68 Å
O ×4 at 0.0418 0.7113 0.4047; neighbours 1 Mo at 1.97 Å, 3 Pr at 2.32–2.35 Å
O ×4 at 0.2481 0.2284 0.7571; neighbours 4 Pr at 2.25–2.78 Å
O ×4 at 0.2393 0.7063 0.6757; neighbours 4 Pr at 2.29–2.58 Å
Volume 1159.2 Å³ per formula unit, formation energy -2.750 eV/atom

### Pr4Mo9O18
Space group P1 (No. 1), 155 atoms in the conventional cell
Cell: a = 11.269 Å, b = 11.277 Å, c = 17.965 Å, α = 71.76 °, β = 71.81 °, γ = 60.35 °
Pr: neighbours 9 to 11 O at 2.19–3.34 Å
Mo: neighbours 0 to 6 O at 1.98–2.19 Å, 1 to 12 Mo at 2.47–2.85 Å
O: neighbours 0 to 3 Mo at 1.98–2.19 Å, 0 to 6 Pr at 2.19–3.34 Å
Volume 370.0 Å³ per formula unit, formation energy -2.487 eV/atom

### Pr2Mo3O12
Space group C2/c (No. 15), 68 atoms in the conventional cell
Cell: a = 7.482 Å, b = 11.635 Å, c = 11.796 Å, β = 108.43 °
Pr ×8 at 0.6693 0.8762 0.0894; neighbours 8 O at 2.42–2.52 Å
Mo ×8 at 0.1626 0.8748 0.0739; neighbours 4 O at 1.75–1.83 Å
Mo ×4 at 0.5000 0.8737 0.7500; neighbours 4 O at 1.74–1.81 Å
O ×8 at 0.7359 0.8012 0.2908; neighbours 1 Mo at 1.76 Å, 1 Pr at 2.43 Å
O ×8 at 0.3777 0.7944 0.6162; neighbours 1 Mo at 1.81 Å, 2 Pr at 2.48–2.52 Å
O ×8 at 0.5588 0.2780 0.9578; neighbours 1 Mo at 1.75 Å, 1 Pr at 2.42 Å
O ×8 at 0.3335 0.0386 0.2815; neighbours 1 Mo at 1.74 Å, 1 Pr at 2.43 Å
O ×8 at 0.4781 0.5474 0.6005; neighbours 1 Mo at 1.76 Å, 1 Pr at 2.44 Å
O ×8 at 0.6503 0.0423 0.9566; neighbours 1 Mo at 1.83 Å, 2 Pr at 2.46 Å
Volume 243.6 Å³ per formula unit, formation energy -2.627 eV/atom

* * *

Relaxed crystal structure (±0.03 eV per atom)

Rb2Mo3O11
Space group P2_12_12_1 (No. 19), 64 atoms in the conventional cell
Cell: a = 7.592 Å, b = 9.974 Å, c = 14.025 Å
Rb ×4 at 0.5023 0.7229 0.6594; neighbours 10 O at 2.79–3.47 Å
Rb ×4 at 0.5088 0.9711 0.1969; neighbours 11 O at 2.92–3.70 Å
Mo ×4 at 0.2503 0.1616 0.3906; neighbours 6 O at 1.71–2.22 Å
Mo ×4 at 0.2493 0.3368 0.6097; neighbours 6 O at 1.70–2.23 Å
Mo ×4 at 0.5006 0.0717 0.5672; neighbours 6 O at 1.71–2.29 Å
O ×4 at 0.4998 0.2957 0.6031; neighbours 3 Mo at 1.95–2.29 Å, 1 Rb at 3.41 Å
O ×4 at 0.5030 0.9171 0.5143; neighbours 1 Mo at 1.71 Å, 1 Rb at 2.81 Å
O ×4 at 0.5038 0.0344 0.6872; neighbours 1 Mo at 1.72 Å, 3 Rb at 2.86–3.70 Å
O ×4 at 0.2615 0.1320 0.5471; neighbours 3 Mo at 1.93–2.23 Å, 1 Rb at 3.11 Å
O ×4 at 0.2393 0.3646 0.4541; neighbours 3 Mo at 1.94–2.21 Å, 1 Rb at 3.04 Å
O ×4 at 0.2284 0.9931 0.3740; neighbours 1 Mo at 1.71 Å, 2 Rb at 2.79–3.28 Å
O ×4 at 0.2706 0.5047 0.6292; neighbours 1 Mo at 1.70 Å, 2 Rb at 2.83–3.16 Å
O ×4 at 0.4994 0.1677 0.4260; neighbours 3 Mo at 1.96–2.20 Å, 1 Rb at 3.48 Å
O ×4 at 0.2963 0.2211 0.2778; neighbours 1 Mo at 1.73 Å, 3 Rb at 2.87–3.18 Å
O ×4 at 0.2012 0.2741 0.7213; neighbours 1 Mo at 1.72 Å, 3 Rb at 2.85–3.15 Å
O ×4 at 0.3600 0.2048 0.0765; neighbours 3 Rb at 3.07–3.47 Å
Volume 265.5 Å³ per formula unit, formation energy -29.28 eV per formula unit